Crystal structures (calculated, ±5 kJ/mol per atom)

Y2Ni12As7
Space group P-6 (No. 174), 21 atoms in the conventional cell
Cell: a = 9.338 Å, c = 3.780 Å
Y ×1 at 0.0000 0.0000 0.0000; neighbours 6 As at 2.95 Å, 12 Ni at 3.11–3.27 Å, 2 Y at 3.78 Å
Y ×1 at 0.6667 0.3333 0.5000; neighbours 9 As at 2.95–3.85 Å, 12 Ni at 3.05–3.67 Å, 2 Y at 3.78 Å
Ni ×3 at 0.3902 0.2863 0.0000; neighbours 4 As at 2.32–2.39 Å, 5 Ni at 2.56–2.98 Å, 3 Y at 3.05–3.27 Å
Ni ×3 at 0.6124 0.7939 0.0000; neighbours 4 As at 2.26–2.37 Å, 7 Ni at 2.56–2.78 Å, 1 Y at 3.14 Å
Ni ×3 at 0.7606 0.7156 0.5000; neighbours 4 As at 2.34–2.41 Å, 5 Ni at 2.65–2.72 Å, 3 Y at 3.11–3.22 Å
Ni ×3 at 0.4302 0.5509 0.5000; neighbours 5 As at 2.43–2.60 Å, 9 Ni at 2.67–2.98 Å, 1 Y at 3.67 Å
As ×3 at 0.6209 0.5491 0.0000; neighbours 7 Ni at 2.32–2.60 Å, 2 Y at 2.95 Å
As ×3 at 0.7408 0.9630 0.5000; neighbours 7 Ni at 2.34–2.43 Å, 3 Y at 2.95–3.85 Å
As ×1 at 0.3333 0.6667 0.0000; neighbours 9 Ni at 2.26–2.56 Å
Volume 285.4 Å³ per formula unit, formation energy −1305 kJ/mol

H8SiN2F6
Space group P6_3mc (No. 186), 34 atoms in the conventional cell
Cell: a = 5.757 Å, c = 9.204 Å
Si ×2 at 0.6667 0.3333 0.7421; neighbours 6 F at 1.69 Å
H ×6 at 0.9033 0.8067 0.0554; neighbours 1 N at 1.02 Å
H ×6 at 0.5706 0.4294 0.4055; neighbours 1 N at 1.02 Å
H ×2 at 0.0000 0.0000 0.7024; neighbours 1 N at 1.02 Å
H ×2 at 0.6667 0.3333 0.2577; neighbours 1 N at 1.02 Å
N ×2 at 0.0000 0.0000 0.5917; neighbours 4 H at 1.02 Å
N ×2 at 0.6667 0.3333 0.3682; neighbours 4 H at 1.02 Å
F ×6 at 0.8054 0.6107 0.8482; neighbours 1 Si at 1.69 Å
F ×6 at 0.5283 0.4717 0.6368; neighbours 1 Si at 1.69 Å
Volume 132.1 Å³ per formula unit, formation energy −2843 kJ/mol

BaCaNdNbO6
Space group F-43m (No. 216), 40 atoms in the conventional cell
Cell: a = 8.484 Å
Ba ×4 at 0.5000 0.5000 0.0000; neighbours 12 O at 3.00 Å
Ca ×4 at 0.5000 0.5000 0.5000; neighbours 12 O at 3.00 Å
Nd ×4 at 0.7500 0.2500 0.2500; neighbours 6 O at 2.27 Å
Nb ×4 at 0.7500 0.7500 0.2500; neighbours 6 O at 1.97 Å
O ×24 at 0.4827 0.2500 0.2500; neighbours 1 Nb at 1.97 Å, 1 Nd at 2.27 Å, 2 Ca at 3.00 Å, 2 Ba at 3.00 Å
Volume 152.7 Å³ per formula unit, formation energy −3086 kJ/mol

SrEr2Se4
Space group Pnma (No. 62), 28 atoms in the conventional cell
Cell: a = 12.408 Å, b = 4.108 Å, c = 14.772 Å
Sr ×4 at 0.2591 0.2500 0.3362; neighbours 8 Se at 3.18–3.40 Å
Er ×4 at 0.9359 0.2500 0.3886; neighbours 6 Se at 2.79–2.85 Å
Er ×4 at 0.9166 0.2500 0.9008; neighbours 6 Se at 2.77–2.85 Å
Se ×4 at 0.7056 0.2500 0.8273; neighbours 3 Er at 2.83–2.85 Å, 2 Sr at 3.20 Å
Se ×4 at 0.6294 0.2500 0.5287; neighbours 3 Er at 2.84 Å, 2 Sr at 3.18 Å
Se ×4 at 0.5259 0.2500 0.2843; neighbours 3 Er at 2.77–2.79 Å, 2 Sr at 3.40 Å
Se ×4 at 0.9109 0.2500 0.5774; neighbours 3 Er at 2.80–2.84 Å, 2 Sr at 3.21 Å
Volume 188.2 Å³ per formula unit, formation energy −1533 kJ/mol

Na2PtO6
Space group P-31m (No. 162), 9 atoms in the conventional cell
Cell: a = 5.819 Å, c = 3.797 Å
Na ×2 at 0.3333 0.6667 0.0000; neighbours 6 O at 2.41 Å
Pt ×1 at 0.0000 0.0000 0.0000; neighbours 6 O at 1.92 Å
O ×6 at 0.2704 0.0000 0.2874; neighbours 1 Pt at 1.92 Å, 2 Na at 2.41 Å
Volume 111.4 Å³ per formula unit, formation energy −210 kJ/mol

FeH8Br2O4
Space group P2_1/c (No. 14), 30 atoms in the conventional cell
Cell: a = 6.139 Å, b = 7.149 Å, c = 8.649 Å, β = 110.83 °
Fe ×2 at 0.5000 0.0000 0.5000; neighbours 4 O at 2.08–2.10 Å, 2 Br at 2.66 Å
H ×4 at 0.1512 0.7220 0.0049; neighbours 1 O at 0.97 Å
H ×4 at 0.1485 0.7225 0.8272; neighbours 1 O at 0.97 Å
H ×4 at 0.6105 0.5654 0.3378; neighbours 1 O at 0.97 Å
H ×4 at 0.4001 0.4283 0.2855; neighbours 1 O at 0.97 Å
Br ×4 at 0.1731 0.2360 0.9178; neighbours 1 Fe at 2.66 Å
O ×4 at 0.2537 0.7127 0.9415; neighbours 2 H at 0.97 Å, 1 Fe at 2.08 Å
O ×4 at 0.5048 0.4968 0.2443; neighbours 2 H at 0.97 Å, 1 Fe at 2.10 Å
Volume 177.4 Å³ per formula unit, formation energy −1555 kJ/mol